## Relaxed crystal structures (computed, ±1.5 kcal/mol per atom)

### Ac3Th
Space group P6_3/mmc (No. 194), 8 atoms in the conventional cell
Cell: a = 7.760 Å, c = 6.234 Å
Ac ×6 at 0.3407 0.1703 0.7500; neighbours 8 Ac at 3.79–3.97 Å, 4 Th at 3.81–3.88 Å
Th ×2 at 0.6667 0.3333 0.2500; neighbours 12 Ac at 3.81–3.88 Å
Volume 162.5 Å³ per formula unit, formation energy 10 kcal/mol
Same arrangement of atoms: K3Ho, Ga3Si, MgYb3, Rb3Na

---

### AcTh
Space group P-6m2 (No. 187), 2 atoms in the conventional cell
Cell: a = 3.735 Å, c = 6.169 Å
Ac ×1 at 0.0000 0.0000 0.5000; neighbours 6 Ac at 3.73 Å, 6 Th at 3.76 Å
Th ×1 at 0.6667 0.3333 0.0000; neighbours 6 Th at 3.73 Å, 6 Ac at 3.76 Å
Volume 74.5 Å³ per formula unit, formation energy 7 kcal/mol
Same arrangement of atoms: RuCo, HfTi, SmPu, TmZr

---

### Ac3Tl
Space group P6_3/mmc (No. 194), 8 atoms in the conventional cell
Cell: a = 7.558 Å, c = 5.967 Å
Ac ×6 at 0.1749 0.3499 0.2500; neighbours 12 Ac at 3.59–5.20 Å, 4 Tl at 3.63–3.78 Å
Tl ×2 at 0.3333 0.6667 0.7500; neighbours 12 Ac at 3.63–3.78 Å
Volume 147.6 Å³ per formula unit, formation energy -16 kcal/mol
Same arrangement of atoms: Hf3Al, Zr3Al

---

### YbAcTl2
Space group Fm-3m (No. 225), 16 atoms in the conventional cell
Cell: a = 7.911 Å
Ac ×4 at 0.0000 0.0000 0.0000; neighbours 8 Tl at 3.43 Å, 6 Yb at 3.96 Å
Yb ×4 at 0.0000 0.0000 0.5000; neighbours 8 Tl at 3.43 Å, 6 Ac at 3.96 Å
Tl ×8 at 0.2500 0.2500 0.2500; neighbours 4 Yb at 3.43 Å, 4 Ac at 3.43 Å
Volume 123.8 Å³ per formula unit, formation energy -48 kcal/mol
Same arrangement of atoms: SrAcGa2, Li2ScIn, TbHoIn2, PmGdHg2

### Ac3Tm
Space group I4/mmm (No. 139), 8 atoms in the conventional cell
Cell: a = 5.433 Å, c = 10.845 Å
Ac ×4 at 0.5000 0.0000 0.7500; neighbours 4 Tm at 3.84 Å, 8 Ac at 3.84 Å
Ac ×2 at 0.5000 0.5000 0.0000; neighbours 8 Ac at 3.84 Å, 4 Tm at 3.84 Å
Tm ×2 at 0.0000 0.0000 0.0000; neighbours 12 Ac at 3.84 Å
Volume 160.0 Å³ per formula unit, formation energy 5 kcal/mol
Same arrangement of atoms: EuHo3, Mg3Al, Rb3Tb, La3Eu

### Ac3V
Space group I4/mmm (No. 139), 8 atoms in the conventional cell
Cell: a = 5.237 Å, c = 10.441 Å
Ac ×4 at 0.0000 0.5000 0.2500; neighbours 4 V at 3.70 Å, 14 Ac at 3.70–5.24 Å
Ac ×2 at 0.0000 0.0000 0.5000; neighbours 12 Ac at 3.70–5.24 Å, 4 V at 3.70 Å
V ×2 at 0.0000 0.0000 0.0000; neighbours 12 Ac at 3.70 Å
Volume 143.2 Å³ per formula unit, formation energy 47 kcal/mol
Same arrangement of atoms: Pr3Hg, Ce3Cd, Pr3Cd, U3Zn

### AcY3
Space group I4/mmm (No. 139), 8 atoms in the conventional cell
Cell: a = 5.231 Å, c = 10.232 Å
Ac ×2 at 0.5000 0.5000 0.5000; neighbours 12 Y at 3.66–3.70 Å, 4 Ac at 5.23 Å
Y ×4 at 0.5000 0.0000 0.7500; neighbours 4 Ac at 3.66 Å, 8 Y at 3.66–3.70 Å
Y ×2 at 0.5000 0.5000 0.0000; neighbours 8 Y at 3.66 Å, 4 Ac at 3.70 Å
Volume 140.0 Å³ per formula unit, formation energy 6 kcal/mol
Same arrangement of atoms: NaCu3, RbPr3